# Crystal structure (computed, from a machine-learned potential, ±1.2 kcal/mol per atom)

### Ce4Pt
Space group I-42d (No. 122), 20 atoms in the conventional cell
Cell: a = 9.158 Å, c = 7.475 Å
Ce ×16 at 0.7950 0.4523 0.1013; neighbours 2 Pt at 2.84–3.26 Å, 12 Ce at 3.48–4.17 Å
Pt ×4 at 0.5000 0.0000 0.2500; neighbours 8 Ce at 2.84–3.26 Å
Volume 156.7 Å³ per formula unit, formation energy -42 kcal/mol

---

# Crystal structure (±0.05 eV/atom)

### Pr6Pd13Cd4
Space group Im-3m (No. 229), 46 atoms in the conventional cell
Cell: a = 9.723 Å
Pr ×12; neighbours 9 Pd at 2.91–3.33 Å, 4 Cd at 3.48 Å, 5 Pr at 3.84–4.16 Å
Cd ×8; neighbours 6 Pd at 2.73 Å, 6 Pr at 3.48 Å
Pd ×24; neighbours 2 Cd at 2.73 Å, 6 Pd at 2.81–3.09 Å, 4 Pr at 2.91–3.33 Å
Pd ×2; neighbours 6 Pr at 2.94 Å
Volume 459.5 Å³ per formula unit, formation energy −0.795 eV/atom
Same arrangement of atoms: Ce6Pd13Cd4, Nd6Pd13Zn4, La6Pd13Zn4